## Crystal structures (calculated, machine-learned potential, ±0.05 eV per atom)

### Nd5Pb4
Space group Pnma (No. 62), 36 atoms in the conventional cell
Cell: a = 8.248 Å, b = 15.828 Å, c = 8.379 Å
Nd ×8 at 0.1317 0.6203 0.6589
Nd ×8 at 0.9809 0.5966 0.1807
Nd ×4 at 0.3029 0.7500 0.9968
Pb ×8 at 0.2110 0.4574 0.4632
Pb ×4 at 0.9362 0.7500 0.8832
Pb ×4 at 0.1733 0.7500 0.3523
Volume 273.5 Å³ per formula unit, formation energy -7.39 eV per formula unit

---

### EuNi3
Space group Pm-3m (No. 221), 4 atoms in the conventional cell
Cell: a = 3.870 Å
Eu ×1 at 0.0000 0.0000 0.0000
Ni ×3 at 0.0000 0.5000 0.5000
Volume 58.0 Å³ per formula unit, formation energy 0.28 eV per formula unit
Same arrangement of atoms: NpSn3, PrEr3, ErTl3, LaBi3

---

### MgPt7
Space group Fm-3m (No. 225), 32 atoms in the conventional cell
Cell: a = 7.807 Å
Mg ×4 at 0.5000 0.5000 0.0000
Pt ×24 at 0.0000 0.7500 0.7500
Pt ×4 at 0.5000 0.5000 0.5000
Volume 119.0 Å³ per formula unit, formation energy -2.43 eV per formula unit
Same arrangement of atoms: Pt7Cu, LiPt7, MoZn7, TcZn7

---

### MnSb2O2F8
Space group P2_1/c (No. 14), 26 atoms in the conventional cell
Cell: a = 6.815 Å, b = 7.366 Å, c = 8.826 Å, β = 116.45 °
Mn ×2 at 0.0000 0.5000 0.5000
Sb ×4 at 0.5426 0.2087 0.3682
O ×4 at 0.1108 0.4053 0.3852
F ×4 at 0.8792 0.2734 0.5119
F ×4 at 0.6496 0.9694 0.4460
F ×4 at 0.6241 0.1672 0.1893
F ×4 at 0.2592 0.0437 0.1973
Volume 198.3 Å³ per formula unit, formation energy -25.16 eV per formula unit

---

### MgTiAu2
Space group Fm-3m (No. 225), 16 atoms in the conventional cell
Cell: a = 6.458 Å
Mg ×4 at 0.5000 0.5000 0.5000
Ti ×4 at 0.5000 0.0000 0.5000
Au ×8 at 0.2500 0.2500 0.7500
Volume 67.3 Å³ per formula unit, formation energy -1.84 eV per formula unit
Same arrangement of atoms: LiSc2Ru, ZrRu2Ge, Er2TcCu, FeNiAl2

---

### K2ZnTiO4
Space group Pca2_1 (No. 29), 64 atoms in the conventional cell
Cell: a = 11.242 Å, b = 5.607 Å, c = 15.935 Å
K ×4 at 0.2318 0.5435 0.1318
K ×4 at 0.4881 0.5128 0.2563
K ×4 at 0.2657 0.0423 0.4968
K ×4 at 0.0150 0.0083 0.3747
Ti ×4 at 0.4896 0.0184 0.1253
Ti ×4 at 0.2659 0.5252 0.3810
Zn ×4 at 0.0104 0.5161 0.5054
Zn ×4 at 0.2361 0.0280 0.2495
O ×4 at 0.3350 0.0840 0.1516
O ×4 at 0.3058 0.8013 0.3284
O ×4 at 0.5969 0.6151 0.9146
O ×4 at 0.5174 0.7037 0.1072
O ×4 at 0.6929 0.6795 0.3094
O ×4 at 0.0254 0.8189 0.0299
O ×4 at 0.1743 0.5845 0.4724
O ×4 at 0.0849 0.8867 0.2109
Volume 125.5 Å³ per formula unit, formation energy -19.41 eV per formula unit

---

## Crystal structure (±0.03 eV/atom)

Na3MnO3
Space group P-1 (No. 2), 14 atoms in the conventional cell
Cell: a = 5.647 Å, b = 5.770 Å, c = 6.488 Å, α = 113.10 °, β = 90.98 °, γ = 90.72 °
Na ×2 at 0.9425 0.7695 0.5603; neighbours 5 O at 2.34–2.54 Å
Na ×2 at 0.8774 0.7675 0.0273; neighbours 4 O at 2.24–2.50 Å
Na ×2 at 0.5508 0.2410 0.2215; neighbours 5 O at 2.26–2.98 Å
Mn ×2 at 0.6160 0.1956 0.6822; neighbours 4 O at 1.82–2.06 Å
O ×2 at 0.7448 0.0977 0.8940; neighbours 1 Mn at 1.82 Å, 5 Na at 2.24–2.54 Å
O ×2 at 0.7682 0.4766 0.6808; neighbours 1 Mn at 1.83 Å, 5 Na at 2.28–2.98 Å
O ×2 at 0.6945 0.9507 0.3629; neighbours 2 Mn at 1.90–2.06 Å, 4 Na at 2.29–2.51 Å
Volume 97.2 Å³ per formula unit, formation energy -1.735 eV/atom